## JAlO3, J = La, Ce, Dy, Er and Lu, space group Pm-3m (No. 221) (calculated, ±0.7 kcal/mol per atom)

compound	a (Å)	J–O distance (Å)	formation energy (kcal/mol)
LaAlO3	3.769	2.67	-431
CeAlO3	3.745	2.65	-430
DyAlO3	3.669	2.59	-419
ErAlO3	3.655	2.58	-418
LuAlO3	3.640	2.57	-410

## Coordination of Al by O alone, 8849 crystal sites

- 6: share 54%
- 4: share 36%
- 5: share 10%
- other: share 1%